## Relaxed crystal structures (computed, from a machine-learned potential, ±0.05 eV/atom)

RbCuNb3Cl9
Space group P-1 (No. 2), 28 atoms in the conventional cell
Cell: a = 6.106 Å, b = 9.822 Å, c = 11.800 Å, α = 111.53 °, β = 100.53 °, γ = 95.57 °
Rb ×2 at 0.5973 0.2865 0.8855; neighbours 10 Cl at 3.30–3.78 Å
Nb ×2 at 0.8622 0.3130 0.4372; neighbours 5 Cl at 2.41–2.72 Å, 2 Nb at 2.78–2.89 Å
Nb ×2 at 0.8188 0.8412 0.6909; neighbours 6 Cl at 2.39–2.57 Å, 2 Nb at 2.87–2.89 Å
Nb ×2 at 0.0767 0.4320 0.2968; neighbours 5 Cl at 2.39–2.59 Å, 2 Nb at 2.78–2.87 Å
Cu ×2 at 0.0900 0.1321 0.9528; neighbours 4 Cl at 2.24–2.54 Å
Cl ×2 at 0.1599 0.3782 0.0783; neighbours 1 Cu at 2.27 Å, 1 Nb at 2.59 Å, 3 Rb at 3.32–3.78 Å
Cl ×2 at 0.7525 0.5140 0.2002; neighbours 1 Nb at 2.45 Å, 2 Rb at 3.30–3.45 Å
Cl ×2 at 0.1633 0.2100 0.5207; neighbours 2 Nb at 2.39–2.41 Å
Cl ×2 at 0.5460 0.0640 0.3657; neighbours 2 Nb at 2.57–2.72 Å, 1 Rb at 3.52 Å
Cl ×2 at 0.2755 0.6822 0.3716; neighbours 2 Nb at 2.39–2.53 Å, 1 Rb at 3.38 Å
Cl ×2 at 0.5351 0.6223 0.6405; neighbours 3 Nb at 2.44–2.65 Å
Cl ×2 at 0.0265 0.0979 0.7501; neighbours 1 Cu at 2.24 Å, 1 Nb at 2.49 Å, 2 Rb at 3.56–3.63 Å
Cl ×2 at 0.7246 0.9537 0.9057; neighbours 2 Cu at 2.30–2.54 Å, 1 Nb at 2.56 Å, 1 Rb at 3.51 Å
Cl ×2 at 0.1809 0.8024 0.7912; neighbours 3 Nb at 2.41–2.46 Å
Volume 318.4 Å³ per formula unit, formation energy -1.336 eV/atom

---

MgAl4Ti2O10
Space group Amm2 (No. 38), 34 atoms in the conventional cell
Cell: a = 9.733 Å, b = 3.528 Å, c = 9.938 Å
Mg ×2 at 0.5000 0.0000 0.4835; neighbours 6 O at 2.07–2.27 Å
Ti ×2 at 0.5000 0.0000 0.2023; neighbours 6 O at 1.86–2.13 Å
Ti ×2 at 0.0000 0.5000 0.3009; neighbours 6 O at 1.95–2.21 Å
Al ×4 at 0.1827 0.0000 0.1184; neighbours 5 O at 1.76–1.95 Å
Al ×4 at 0.2942 0.5000 0.3607; neighbours 6 O at 1.79–2.23 Å
O ×4 at 0.3393 0.0000 0.3472; neighbours 2 Al at 1.82 Å, 1 Mg at 2.07 Å, 1 Ti at 2.13 Å
O ×4 at 0.1977 0.5000 0.1916; neighbours 3 Al at 1.91 Å, 1 Ti at 2.21 Å
O ×4 at 0.3685 0.0000 0.0464; neighbours 2 Al at 1.94–1.98 Å, 1 Ti at 2.01 Å, 2 Mg at 2.27 Å
O ×4 at 0.1331 0.5000 0.4479; neighbours 2 Al at 1.76–1.79 Å, 1 Ti at 1.95 Å
O ×2 at 0.5000 0.5000 0.2626; neighbours 2 Ti at 1.86 Å, 2 Al at 2.23 Å
O ×2 at 0.0000 0.0000 0.1992; neighbours 2 Al at 1.95 Å, 2 Ti at 2.03 Å
Volume 170.6 Å³ per formula unit, formation energy -3.177 eV/atom

---

Al3BC3
Space group P6_3/mmc (No. 194), 14 atoms in the conventional cell
Cell: a = 3.400 Å, c = 15.809 Å
Al ×2 at 0.0000 0.0000 0.2500; neighbours 3 C at 1.96 Å, 6 Al at 2.82 Å
Al ×4 at 0.3333 0.6667 0.1222; neighbours 4 C at 2.02 Å, 3 Al at 2.82 Å
B ×2 at 0.0000 0.0000 0.0000; neighbours 2 C at 1.44 Å
C ×2 at 0.3333 0.6667 0.2500; neighbours 5 Al at 1.96–2.02 Å
C ×4 at 0.0000 0.0000 0.0909; neighbours 1 B at 1.44 Å, 3 Al at 2.02 Å
Volume 79.1 Å³ per formula unit, formation energy -0.247 eV/atom